# Polymorphs of AcSe3 (computed, ±7 meV/atom)

A) I4/mmm, 98.9 Å³ per formula unit, energy above the lowest 0 meV/atom; a = 4.273 Å, c = 10.831 Å
   Ac (0.500, 0.500, 0.500): 12 Se at 3.02–3.45 Å
   Se (0.500, 0.000, 0.750): 4 Ac at 3.45 Å
   Se (0.500, 0.500, 0.000): 4 Ac at 3.02 Å
B) P6_3/mmc, 100.2 Å³ per formula unit, energy above the lowest 3 meV/atom; a = 6.199 Å, c = 6.019 Å
   Ac (0.333, 0.667, 0.750): 12 Se at 3.10–3.45 Å
   Se (0.175, 0.351, 0.250): 4 Ac at 3.10–3.45 Å


# Polymorphs of AcSm3 (±0.6 kcal/mol)

a) I4/mmm, 139.2 Å³ per formula unit, relative energy 0.5 kcal/mol
   Ac: 14 Sm at 3.66–5.16 Å, 4 Ac at 5.20 Å
   Sm: 8 Sm at 3.66 Å, 4 Ac at 3.66 Å
   Sm: 8 Sm at 3.66 Å, 6 Ac at 3.67–5.16 Å
b) P6_3/mmc, 140.9 Å³ per formula unit, relative energy 0.0 kcal/mol
   Ac: 12 Sm at 3.68–3.71 Å, 6 Ac at 5.20 Å
   Sm: 8 Sm at 3.63–3.79 Å, 4 Ac at 3.68–3.71 Å